Mg6LaW polymorphs (calculated, ±5 kJ/mol)

a) Amm2, 182.2 Å³ per formula unit, relative energy 0.6 kJ/mol
   La: 2 W at 3.02 Å, 14 Mg at 3.22–4.21 Å, 2 La at 5.11 Å
   Mg: 8 Mg at 3.01–3.31 Å, 2 W at 3.15–3.49 Å, 2 La at 3.30–3.34 Å
   Mg: 7 Mg at 2.84–3.51 Å, 2 W at 3.07 Å, 2 La at 3.23 Å
   Mg: 10 Mg at 3.06–3.51 Å, 2 La at 3.22 Å
   Mg: 8 Mg at 2.98–3.31 Å, 2 W at 3.05 Å, 4 La at 4.21 Å
   W: 2 La at 3.02 Å, 10 Mg at 3.05–3.49 Å

b) Amm2, 181.4 Å³ per formula unit, relative energy 0.0 kJ/mol
   La: 2 W at 2.88 Å, 14 Mg at 3.05–4.30 Å, 2 La at 5.03 Å
   Mg: 8 Mg at 2.99–3.42 Å, 2 La at 3.05–3.47 Å, 2 W at 3.20 Å
   Mg: 10 Mg at 3.10–3.42 Å, 2 La at 3.18 Å
   Mg: 8 Mg at 2.99–3.29 Å, 2 W at 3.25 Å, 2 La at 3.32 Å
   Mg: 10 Mg at 3.11–3.29 Å, 2 W at 3.16 Å, 4 La at 4.30 Å
   W: 2 La at 2.88 Å, 10 Mg at 3.16–3.26 Å

Mg6MnAl polymorphs (±1.2 kcal/mol)

a) Amm2, 163.8 Å³ per formula unit, relative energy 0.0 kcal/mol
   Mg: 2 Al at 3.00–3.19 Å, 8 Mg at 3.04–3.16 Å, 2 Mn at 3.04 Å
   Mg: 10 Mg at 3.04–3.11 Å, 2 Al at 3.10 Å
   Mg: 2 Mn at 3.02–3.17 Å, 8 Mg at 3.06–3.13 Å, 2 Al at 3.06 Å
   Mg: 10 Mg at 3.04–3.09 Å, 2 Mn at 3.10 Å
   Mn: 2 Al at 2.97 Å, 10 Mg at 3.02–3.17 Å
   Al: 2 Mn at 2.97 Å, 10 Mg at 3.00–3.19 Å
b) Amm2, 163.8 Å³ per formula unit, relative energy 0.5 kcal/mol
   Mg: 8 Mg at 3.06–3.07 Å, 2 Mn at 3.08–3.10 Å, 2 Al at 3.09 Å
   Mg: 8 Mg at 3.03–3.15 Å, 2 Mn at 3.05 Å, 2 Al at 3.06 Å
   Mg: 2 Al at 3.04 Å, 10 Mg at 3.06–3.13 Å
   Mg: 2 Mn at 3.03 Å, 10 Mg at 3.03–3.15 Å
   Mn: 10 Mg at 3.03–3.10 Å, 2 Al at 3.06 Å
   Al: 10 Mg at 3.04–3.10 Å, 2 Mn at 3.06 Å

Mg6MnBO8 polymorphs (±10 kJ/mol)

A) Cm, 151.1 Å³ per formula unit, relative energy 27.2 kJ/mol
   Mg: 6 O at 2.08–2.30 Å
   Mn: 6 O at 2.03–2.35 Å
   B: 3 O at 1.46–1.57 Å
   O: 0 to 2 Mn at 2.03–2.35 Å, 4 to 6 Mg at 2.08–2.30 Å, 0 to 1 B at 1.46–1.57 Å

B) Cm, 150.5 Å³ per formula unit, relative energy 0.0 kJ/mol
   Mg: 6 O at 1.96–2.26 Å
   Mn: 6 O at 2.07–2.32 Å
   B: 3 O at 1.43–1.60 Å
   O: 2 to 6 Mg at 1.96–2.26 Å, 0 to 2 Mn at 2.07–2.32 Å, 0 to 1 B at 1.43–1.60 Å